Polymorphs of Li10GeP2O12 (computed, machine-learned potential, ±7 meV/atom)

A) P4_2mc, 247.7 Å³ per formula unit, relative energy 47 meV/atom; a = 6.932 Å, c = 10.311 Å
   Li: 4 to 6 O at 1.88–2.18 Å
   Ge: 4 O at 1.75 Å
   P: 4 O at 1.53–1.55 Å
   O: 0 to 1 P at 1.53–1.55 Å, 3 to 5 Li at 1.88–2.18 Å, 0 to 1 Ge at 1.75 Å
B) P1, 244.5 Å³ per formula unit, relative energy 0 meV/atom; a = 6.616 Å, b = 7.124 Å, c = 10.375 Å, α = 90.5 °, β = 90.5 °, γ = 90.2 °
   Li: 4 to 5 O at 1.81–2.42 Å
   Ge: 4 O at 1.73–1.78 Å
   P: 4 O at 1.53–1.55 Å
   O: 0 to 1 P at 1.53–1.55 Å, 3 to 5 Li at 1.81–2.42 Å, 0 to 1 Ge at 1.73–1.78 Å

---

Polymorphs of GeP (±0.3 kcal/mol)

A) C2/m, 41.4 Å³ per formula unit, relative energy 0.0 kcal/mol
   Ge: 3 P at 2.34 Å, 1 Ge at 2.44 Å
   Ge: 3 P at 2.34 Å, 1 Ge at 2.44 Å
   Ge: 3 P at 2.35–2.38 Å, 1 Ge at 2.46 Å
   P: 3 Ge at 2.35–2.38 Å
   P: 3 Ge at 2.34 Å
   P: 3 Ge at 2.34–2.35 Å

B) I4mm, 35.1 Å³ per formula unit, relative energy 3.8 kcal/mol
   Ge: 5 P at 2.38–2.53 Å
   P: 5 Ge at 2.38–2.53 Å

C) Imm2, 37.4 Å³ per formula unit, relative energy 4.0 kcal/mol
   Ge: 4 P at 2.38–2.46 Å
   P: 4 Ge at 2.38–2.46 Å

---

Lowest-energy products of mixtures of solids, 0 K

GeS2 + Hg: no products of lower energy found

PbI2 + NiI2: no products of lower energy found